# Crystal structure (calculated, ±0.04 eV/atom)

### Cs2ThSi6O15
Space group Pca2_1 (No. 29), 96 atoms in the conventional cell
Cell: a = 16.256 Å, b = 7.155 Å, c = 13.704 Å
Cs ×4 at 0.5325 0.7430 1.0000
Cs ×4 at 0.6475 0.7160 0.3111
Th ×4 at 0.6199 0.2047 0.1501
Si ×4 at 0.4201 0.0472 0.2201
Si ×4 at 0.4451 0.4672 0.2290
Si ×4 at 0.8106 0.4751 0.0753
Si ×4 at 0.7810 0.9102 0.0701
Si ×4 at 0.6093 0.2505 0.8832
Si ×4 at 0.7051 0.2139 0.4060
O ×4 at 0.5100 0.0095 0.1787
O ×4 at 0.4033 0.9382 0.3210
O ×4 at 0.3507 0.9968 0.1395
O ×4 at 0.4069 0.2636 0.2539
O ×4 at 0.5368 0.4557 0.1890
O ×4 at 0.3854 0.5661 0.1504
O ×4 at 0.7249 0.4032 0.1160
O ×4 at 0.8079 0.6960 0.0462
O ×4 at 0.8398 0.3682 0.9756
O ×4 at 0.6919 0.9298 0.1173
O ×4 at 0.5777 0.2218 0.9916
O ×4 at 0.5570 0.4176 0.8314
O ×4 at 0.6506 0.1775 0.3121
O ×4 at 0.7938 0.3047 0.3788
O ×4 at 0.7161 0.0181 0.4652
Volume 398.5 Å³ per formula unit, formation energy -3.234 eV/atom